# Relaxed crystal structure (calculated, ±3 kJ/mol per atom)

### SrTa2O6
Space group Pnma (No. 62), 36 atoms in the conventional cell
Cell: a = 11.001 Å, b = 7.603 Å, c = 5.599 Å
Sr ×4 at 0.5397 0.2500 0.4623
Ta ×8 at 0.6426 0.9953 0.9653
O ×4 at 0.1294 0.7500 0.6415
O ×4 at 0.1460 0.2500 0.4688
O ×8 at 0.4755 0.4658 0.7811
O ×8 at 0.7872 0.9500 0.1394
Volume 117.1 Å³ per formula unit, formation energy -2866 kJ/mol